## Relaxed crystal structure (computed, machine-learned potential, ±0.05 eV/atom)

### SnH3NF3
Space group C2/c (No. 15), 64 atoms in the conventional cell
Cell: a = 10.554 Å, b = 12.696 Å, c = 5.670 Å, β = 108.68 °
Sn ×8 at 0.8061 0.1011 0.9828
H ×8 at 0.6110 0.2315 0.3789
H ×8 at 0.6097 0.0970 0.3767
H ×8 at 0.5073 0.1645 0.5055
N ×8 at 0.5520 0.1639 0.3679
F ×8 at 0.6727 0.9987 0.7355
F ×8 at 0.6370 0.1918 0.9166
F ×8 at 0.8219 0.1609 0.6521
Volume 90.0 Å³ per formula unit, formation energy -1.414 eV/atom